## Crystal structures (calculated, machine-learned potential, ±3 kJ/mol per atom)

### FeCO3
Space group R-3c (No. 167), 30 atoms in the conventional cell
Cell: a = 4.665 Å, c = 15.229 Å
Fe ×6 at 0.3333 0.6667 0.1667; neighbours 6 O at 2.13 Å
C ×6 at 0.6667 0.3333 0.0833; neighbours 3 O at 1.28 Å
O ×18 at 0.9417 0.6084 0.0833; neighbours 1 C at 1.28 Å, 2 Fe at 2.13 Å
Volume 47.8 Å³ per formula unit, formation energy -769 kJ/mol

### Fe2C3O9
Space group R3 (No. 146), 84 atoms in the conventional cell
Cell: a = 12.149 Å, c = 7.604 Å
Fe ×9 at 0.7915 0.7080 0.2506; neighbours 6 O at 1.91–2.14 Å
Fe ×3 at 0.0000 0.0000 0.4534; neighbours 6 O at 2.02–2.17 Å
C ×9 at 0.7174 0.2028 0.4584; neighbours 3 O at 1.26–1.30 Å
C ×9 at 0.8049 0.7997 0.6063; neighbours 3 O at 1.25–1.31 Å
O ×9 at 0.6154 0.0976 0.4639; neighbours 1 C at 1.26 Å, 1 Fe at 1.91 Å
O ×9 at 0.7600 0.5422 0.3170; neighbours 1 C at 1.27 Å, 1 Fe at 1.92 Å
O ×9 at 0.8498 0.9055 0.2613; neighbours 1 C at 1.30 Å, 2 Fe at 2.14–2.17 Å
O ×9 at 0.7065 0.7186 0.6979; neighbours 1 C at 1.31 Å, 2 Fe at 2.07–2.10 Å
O ×9 at 0.8526 0.7549 0.4954; neighbours 1 C at 1.29 Å, 1 Fe at 1.98 Å
O ×9 at 0.8520 0.9170 0.6226; neighbours 1 C at 1.25 Å, 1 Fe at 2.02 Å
Volume 162.0 Å³ per formula unit, formation energy -1985 kJ/mol

### Fe2CO5
Space group Pbam (No. 55), 32 atoms in the conventional cell
Cell: a = 8.927 Å, b = 12.086 Å, c = 3.032 Å
Fe ×4 at 0.4953 0.7020 0.0000; neighbours 6 O at 1.85–2.21 Å
Fe ×4 at 0.2778 0.8940 0.5000; neighbours 6 O at 1.98–2.23 Å
C ×4 at 0.2197 0.6377 0.5000; neighbours 3 O at 1.24–1.32 Å
O ×4 at 0.3672 0.6379 0.5000; neighbours 1 C at 1.32 Å, 2 Fe at 2.05 Å
O ×4 at 0.1532 0.7339 0.5000; neighbours 1 C at 1.31 Å, 3 Fe at 2.21–2.23 Å
O ×4 at 0.1474 0.5507 0.5000; neighbours 1 C at 1.24 Å, 1 Fe at 2.01 Å
O ×4 at 0.3978 0.8367 0.0000; neighbours 3 Fe at 1.85–1.98 Å
O ×4 at 0.1357 0.9111 0.0000; neighbours 3 Fe at 1.85–1.99 Å
Volume 81.8 Å³ per formula unit, formation energy -1152 kJ/mol